## Relaxed crystal structures (computed, ±0.05 eV per atom)

### YbRh2Pb
Space group Fm-3m (No. 225), 16 atoms in the conventional cell
Cell: a = 6.560 Å
Yb ×4 at 0.0000 0.5000 0.5000; neighbours 8 Rh at 2.84 Å, 6 Pb at 3.28 Å, 12 Yb at 4.64 Å
Rh ×8 at 0.7500 0.7500 0.2500; neighbours 4 Yb at 2.84 Å, 4 Pb at 2.84 Å, 6 Rh at 3.28 Å
Pb ×4 at 0.5000 0.5000 0.5000; neighbours 8 Rh at 2.84 Å, 6 Yb at 3.28 Å
Volume 70.6 Å³ per formula unit, formation energy -2.06 eV per formula unit
Same arrangement of atoms: HoRh2Tl, MgLaAg2, SmRh2Ga, SmTmRh2

### Tm5In3
Space group P6_3/mcm (No. 193), 16 atoms in the conventional cell
Cell: a = 8.887 Å, c = 6.395 Å
Tm ×4 at 0.6667 0.3333 0.0000; neighbours 6 In at 3.15 Å, 8 Tm at 3.20–3.81 Å
Tm ×6 at 0.7609 0.7609 0.7500; neighbours 5 In at 3.10–3.50 Å, 10 Tm at 3.68–3.84 Å
In ×6 at 0.4003 0.4003 0.7500; neighbours 9 Tm at 3.10–3.50 Å
Volume 218.7 Å³ per formula unit, formation energy -3.86 eV per formula unit
Same arrangement of atoms: Lu5Pb3, Lu5Ge3, Sr5Bi3, Ce5Sb3

### K3CuCPO7
Space group P-1 (No. 2), 26 atoms in the conventional cell
Cell: a = 5.346 Å, b = 7.833 Å, c = 8.926 Å, α = 87.51 °, β = 89.44 °, γ = 89.79 °
K ×2 at 0.7406 0.6722 0.9389; neighbours 7 O at 2.63–2.88 Å
K ×2 at 0.2452 0.9684 0.7523; neighbours 9 O at 2.62–3.51 Å
K ×2 at 0.2460 0.4948 0.6658; neighbours 9 O at 2.74–3.27 Å
Cu ×2 at 0.7287 0.1887 0.6432; neighbours 5 O at 1.91–2.24 Å
P ×2 at 0.7765 0.7749 0.5860; neighbours 4 O at 1.53–1.56 Å
C ×2 at 0.7602 0.2674 0.9010; neighbours 3 O at 1.27–1.30 Å
O ×2 at 0.2343 0.6832 0.9657; neighbours 1 C at 1.27 Å, 5 K at 2.65–3.11 Å
O ×2 at 0.9595 0.2467 0.8201; neighbours 1 C at 1.30 Å, 1 Cu at 2.08 Å, 3 K at 2.74–2.79 Å
O ×2 at 0.5517 0.2360 0.8348; neighbours 1 C at 1.30 Å, 1 Cu at 1.99 Å, 3 K at 2.66–2.97 Å
O ×2 at 0.7440 0.9091 0.7057; neighbours 1 P at 1.54 Å, 1 Cu at 2.24 Å, 3 K at 2.73–2.76 Å
O ×2 at 0.7361 0.5950 0.6547; neighbours 1 P at 1.53 Å, 4 K at 2.63–2.98 Å
O ×2 at 0.5967 0.8089 0.4547; neighbours 1 P at 1.54 Å, 1 Cu at 1.95 Å, 3 K at 2.62–3.51 Å
O ×2 at 0.9487 0.2138 0.4737; neighbours 1 P at 1.56 Å, 1 Cu at 1.91 Å, 4 K at 2.74–3.47 Å
Volume 186.7 Å³ per formula unit, formation energy -26.85 eV per formula unit

### Ta3Co8Si
Space group P3m1 (No. 156), 12 atoms in the conventional cell
Cell: a = 4.722 Å, c = 7.619 Å
Ta ×1 at 0.6667 0.3333 0.5550; neighbours 12 Co at 2.70–2.78 Å, 3 Si at 2.83 Å, 1 Ta at 2.86 Å
Ta ×1 at 0.6667 0.3333 0.9306; neighbours 12 Co at 2.75–2.77 Å, 4 Ta at 2.86–2.97 Å
Ta ×1 at 0.0000 0.0000 0.0851; neighbours 12 Co at 2.67–2.91 Å, 1 Si at 2.80 Å, 3 Ta at 2.97 Å
Co ×1 at 0.3333 0.6667 0.4967; neighbours 6 Co at 2.34–2.36 Å, 3 Si at 2.75 Å, 3 Ta at 2.76 Å
Co ×1 at 0.3333 0.6667 0.9935; neighbours 6 Co at 2.34–2.38 Å, 6 Ta at 2.77–2.81 Å
Co ×3 at 0.9960 0.4980 0.2486; neighbours 6 Co at 2.33–2.39 Å, 4 Ta at 2.67–2.77 Å, 2 Si at 2.83 Å
Co ×3 at 0.6730 0.8365 0.7466; neighbours 6 Co at 2.32–2.41 Å, 1 Si at 2.60 Å, 5 Ta at 2.75–2.91 Å
Si ×1 at 0.0000 0.0000 0.4532; neighbours 12 Co at 2.60–2.83 Å, 4 Ta at 2.80–2.83 Å
Volume 147.1 Å³ per formula unit, formation energy -2.17 eV per formula unit
Same arrangement of atoms: Be8NbCr3, Nb3Cr8Al, Ta3Fe8Al, GdEr3Mn8